Polymorphs of Fe4O5F3 (calculated, machine-learned potential, ±1.9 kcal/mol)

1) Pc, 125.1 Å³ per formula unit, relative energy 2.2 kcal/mol; a = 5.485 Å, b = 4.564 Å, c = 10.039 Å, β = 95.2 °
   Fe: 3 to 4 O at 1.82–2.02 Å, 2 to 3 F at 1.95–2.13 Å
   O: 3 Fe at 1.82–2.02 Å
   F: 3 Fe at 1.95–2.13 Å

2) Cm, 127.1 Å³ per formula unit, relative energy 2.3 kcal/mol; a = 18.667 Å, b = 5.878 Å, c = 4.652 Å, β = 95.3 °
   Fe: 3 to 5 O at 1.84–1.99 Å, 1 to 3 F at 1.97–2.42 Å
   O: 3 Fe at 1.84–1.99 Å
   F: 3 Fe at 1.97–2.42 Å

3) P1, 125.2 Å³ per formula unit, relative energy 0.0 kcal/mol; a = 4.578 Å, b = 7.500 Å, c = 7.532 Å, α = 104.4 °, β = 90.9 °, γ = 91.2 °
   Fe: 3 to 4 O at 1.83–2.00 Å, 2 to 3 F at 1.98–2.16 Å
   O: 3 Fe at 1.83–2.00 Å
   F: 3 Fe at 1.98–2.16 Å

4) P-1, 125.2 Å³ per formula unit, relative energy 2.6 kcal/mol; a = 4.575 Å, b = 5.482 Å, c = 10.037 Å, α = 95.5 °, β = 90.7 °, γ = 91.5 °
   Fe: 3 to 4 O at 1.84–2.02 Å, 2 to 3 F at 1.98–2.12 Å
   O: 3 Fe at 1.84–2.02 Å
   F: 3 Fe at 1.98–2.12 Å

* * *

Polymorphs of Fe10O9F11 (±5 kcal/mol)

1) Pm, 326.3 Å³ per formula unit, energy above the lowest 18.9 kcal/mol; a = 4.634 Å, b = 15.197 Å, c = 4.645 Å, β = 94.1 °
   Fe: 2 to 4 O at 1.85–2.01 Å, 2 to 4 F at 2.00–2.22 Å
   O: 3 Fe at 1.85–2.01 Å
   F: 3 Fe at 2.00–2.22 Å

2) Pm, 325.6 Å³ per formula unit, energy above the lowest 0.0 kcal/mol; a = 4.613 Å, b = 15.233 Å, c = 4.635 Å, β = 91.6 °
   Fe: 2 to 3 O at 1.86–1.94 Å, 3 to 4 F at 2.01–2.17 Å
   O: 3 Fe at 1.86–1.94 Å
   F: 3 Fe at 2.01–2.17 Å

3) P1, 325.5 Å³ per formula unit, energy above the lowest 10.3 kcal/mol; a = 4.623 Å, b = 4.624 Å, c = 15.235 Å, α = 90.1 °, β = 90.1 °, γ = 91.9 °
   Fe: 2 to 3 O at 1.83–2.01 Å, 3 to 4 F at 1.99–2.14 Å
   O: 3 Fe at 1.83–2.01 Å
   F: 3 Fe at 1.99–2.14 Å

4) Pm, 325.8 Å³ per formula unit, energy above the lowest 10.9 kcal/mol; a = 4.634 Å, b = 15.192 Å, c = 4.635 Å, β = 93.1 °
   Fe: 2 to 4 O at 1.84–1.99 Å, 2 to 4 F at 2.01–2.18 Å
   O: 3 Fe at 1.84–1.99 Å
   F: 3 Fe at 2.01–2.18 Å